# Crystal structures (calculated, ±0.03 eV/atom)

### La5C2I9
Space group Pbca (No. 61), 128 atoms in the conventional cell
Cell: a = 7.961 Å, b = 16.793 Å, c = 35.732 Å
La ×8 at 0.4761 0.8034 0.1039; neighbours 2 C at 2.49–2.54 Å, 7 I at 3.32–3.87 Å
La ×8 at 0.3742 0.5658 0.8623; neighbours 2 C at 2.49 Å, 6 I at 3.30–3.48 Å
La ×8 at 0.0906 0.6727 0.7897; neighbours 1 C at 2.34 Å, 8 I at 3.20–4.26 Å
La ×8 at 0.3964 0.8102 0.8486; neighbours 2 C at 2.45–2.50 Å, 5 I at 3.23–3.33 Å
La ×8 at 0.3960 0.7993 0.4464; neighbours 1 C at 2.33 Å, 5 I at 3.14–3.38 Å
C ×8 at 0.2858 0.8003 0.3858; neighbours 1 C at 1.46 Å, 4 La at 2.33–2.50 Å
C ×8 at 0.7126 0.6896 0.6513; neighbours 1 C at 1.46 Å, 4 La at 2.34–2.54 Å
I ×8 at 0.8524 0.3338 0.9204; neighbours 3 La at 3.14–3.59 Å
I ×8 at 0.8260 0.4307 0.4268; neighbours 3 La at 3.20–3.40 Å
I ×8 at 0.8388 0.0438 0.5545; neighbours 3 La at 3.23–3.45 Å
I ×8 at 0.5147 0.8775 0.6481; neighbours 4 La at 3.24–4.14 Å
I ×8 at 0.4175 0.3081 0.9689; neighbours 3 La at 3.18–3.38 Å
I ×8 at 0.1201 0.4527 0.2695; neighbours 3 La at 3.20–3.42 Å
I ×8 at 0.3003 0.1823 0.6731; neighbours 5 La at 3.32–4.26 Å
I ×8 at 0.8526 0.8069 0.7411; neighbours 3 La at 3.23–3.42 Å
I ×8 at 0.0028 0.0007 0.6607; neighbours 4 La at 3.30–3.87 Å
Volume 597.2 Å³ per formula unit, formation energy −1.480 eV/atom

### La4CNI6
Space group P4_2/mnm (No. 136), 48 atoms in the conventional cell
Cell: a = 13.875 Å, c = 9.773 Å
La ×4 at 0.5932 0.4068 0.0000; neighbours 2 N at 2.36 Å, 7 I at 3.51–3.80 Å
La ×4 at 0.1564 0.1564 0.0000; neighbours 1 C at 2.36 Å, 5 I at 3.25–3.41 Å
La ×8 at 0.4092 0.4092 0.3062; neighbours 1 N at 2.33 Å, 2 C at 2.70 Å, 4 I at 3.21–3.37 Å
C ×4 at 0.0363 0.0363 0.0000; neighbours 1 C at 1.42 Å, 5 La at 2.36–2.70 Å
I ×4 at 0.7746 0.2254 0.0000; neighbours 3 La at 3.25–3.56 Å
I ×4 at 0.3302 0.3302 0.0000; neighbours 5 La at 3.37–3.80 Å
I ×16 at 0.2694 0.0512 0.2494; neighbours 3 La at 3.21–3.51 Å
N ×4 at 0.0000 0.0000 0.3481; neighbours 4 La at 2.33–2.36 Å
Volume 470.4 Å³ per formula unit, formation energy −1.595 eV/atom

### MnC5IO5
Space group Cmcm (No. 63), 48 atoms in the conventional cell
Cell: a = 7.392 Å, b = 10.687 Å, c = 10.486 Å
Mn ×4 at 0.0000 0.3577 0.2500; neighbours 5 C at 1.83–1.88 Å, 1 I at 2.70 Å
C ×4 at 0.0000 0.1868 0.2500; neighbours 1 O at 1.14 Å, 1 Mn at 1.83 Å
C ×16 at 0.6818 0.8670 0.3744; neighbours 1 O at 1.13 Å, 1 Mn at 1.88 Å
I ×4 at 0.0000 0.6101 0.2500; neighbours 1 Mn at 2.70 Å
O ×4 at 0.0000 0.0800 0.2500; neighbours 1 C at 1.14 Å
O ×16 at 0.7944 0.8743 0.4474; neighbours 1 C at 1.13 Å
Volume 207.1 Å³ per formula unit, formation energy −0.807 eV/atom

### C7N4I3
Space group P1 (No. 1), 56 atoms in the conventional cell
Cell: a = 7.086 Å, b = 10.419 Å, c = 15.714 Å, α = 96.16 °, β = 98.09 °, γ = 92.89 °
C ×1 at 0.9776 0.0045 0.7717; neighbours 1 C at 1.36 Å, 1 I at 2.15 Å
C ×1 at 0.5375 0.8082 0.3941; neighbours 1 C at 1.35 Å, 1 I at 2.10 Å
C ×1 at 0.0909 0.9372 0.0751; neighbours 2 C at 1.34–1.48 Å, 1 I at 2.09 Å
C ×1 at 0.3840 0.9408 0.6214; neighbours 2 C at 1.23–1.37 Å
C ×1 at 0.1285 0.0067 0.0013; neighbours 1 N at 1.28 Å, 2 C at 1.48–1.50 Å
C ×1 at 0.0646 0.8934 0.4159; neighbours 2 N at 1.26–1.39 Å, 1 C at 1.44 Å
C ×1 at 0.6694 0.0393 0.0522; neighbours 2 N at 1.26–1.39 Å, 1 C at 1.41 Å
C ×1 at 0.8201 0.0594 0.5787; neighbours 1 N at 1.18 Å, 1 C at 1.36 Å
C ×1 at 0.3024 0.0988 0.0235; neighbours 2 C at 1.37–1.50 Å, 1 N at 1.37 Å
C ×1 at 0.9145 0.9647 0.4476; neighbours 2 C at 1.44–1.47 Å, 1 N at 1.49 Å, 1 I at 2.29 Å
C ×1 at 0.4808 0.0592 0.0164; neighbours 2 C at 1.37–1.41 Å, 1 N at 1.40 Å
C ×1 at 0.9527 0.0626 0.5237; neighbours 2 C at 1.36–1.47 Å, 1 N at 1.38 Å
C ×1 at 0.0243 0.0462 0.8577; neighbours 1 C at 1.36 Å, 2 N at 1.40 Å
C ×1 at 0.3466 0.7974 0.3949; neighbours 1 C at 1.35 Å, 2 N at 1.39 Å
C ×1 at 0.9408 0.9595 0.1169; neighbours 1 C at 1.34 Å, 2 N at 1.38–1.40 Å
C ×1 at 0.5415 0.0212 0.6567; neighbours 2 N at 1.35 Å, 1 C at 1.37 Å
C ×1 at 0.0752 0.2915 0.8901; neighbours 1 N at 1.16 Å, 1 I at 2.08 Å
C ×1 at 0.2166 0.5747 0.4252; neighbours 1 N at 1.18 Å
C ×1 at 0.8625 0.8071 0.2255; neighbours 1 N at 1.17 Å
C ×1 at 0.5750 0.1124 0.8150; neighbours 1 N at 1.18 Å
C ×1 at 0.3458 0.3195 0.0817; neighbours 2 N at 1.27–1.37 Å, 1 I at 2.10 Å
C ×1 at 0.9573 0.7583 0.5261; neighbours 2 N at 1.27–1.41 Å, 1 I at 2.09 Å
C ×1 at 0.5576 0.8339 0.9408; neighbours 2 N at 1.33–1.35 Å, 1 I at 2.06 Å
C ×1 at 0.1953 0.1998 0.4880; neighbours 2 N at 1.27–1.38 Å, 1 I at 2.11 Å
C ×1 at 0.2248 0.5018 0.1769; neighbours 1 N at 1.18 Å
C ×1 at 0.2366 0.8708 0.5999; neighbours 1 C at 1.23 Å, 1 N at 1.30 Å
C ×1 at 0.8235 0.6835 0.9568; neighbours 1 N at 1.17 Å
C ×1 at 0.5040 0.3424 0.5316; neighbours 1 N at 1.18 Å
I ×1 at 0.8536 0.8094 0.7555; neighbours 1 C at 2.15 Å
I ×1 at 0.6282 0.9926 0.3667; neighbours 2 C at 2.10–2.29 Å
I ×1 at 0.3262 0.7771 0.8476; neighbours 1 C at 2.06 Å
I ×1 at 0.1041 0.2013 0.3543; neighbours 1 C at 2.11 Å
I ×1 at 0.5796 0.3791 0.0230; neighbours 1 C at 2.10 Å
I ×1 at 0.7645 0.6010 0.5284; neighbours 1 C at 2.09 Å
I ×1 at 0.9923 0.4770 0.9214; neighbours 1 C at 2.08 Å
I ×1 at 0.6051 0.3380 0.3003; neighbours 1 I at 2.71 Å
I ×1 at 0.1103 0.4842 0.6611; neighbours 1 I at 2.71 Å
I ×1 at 0.7436 0.5720 0.2669; neighbours 1 I at 2.71 Å
I ×1 at 0.2838 0.8037 0.1171; neighbours 1 C at 2.09 Å
I ×1 at 0.4131 0.4002 0.7608; neighbours 1 I at 2.71 Å
N ×1 at 0.2768 0.4166 0.1322; neighbours 2 C at 1.18–1.37 Å
N ×1 at 0.0930 0.7844 0.5890; neighbours 2 C at 1.27–1.30 Å
N ×1 at 0.7041 0.7576 0.9551; neighbours 2 C at 1.17–1.35 Å
N ×1 at 0.3627 0.2748 0.5158; neighbours 2 C at 1.18–1.38 Å
N ×1 at 0.0097 0.9841 0.9315; neighbours 2 C at 1.28–1.40 Å
N ×1 at 0.2217 0.8970 0.3873; neighbours 2 C at 1.26–1.40 Å
N ×1 at 0.8171 0.0601 0.1083; neighbours 2 C at 1.26–1.40 Å
N ×1 at 0.6777 0.0549 0.6096; neighbours 2 C at 1.18–1.35 Å
N ×1 at 0.2621 0.2074 0.0733; neighbours 2 C at 1.27–1.37 Å
N ×1 at 0.9298 0.8228 0.4511; neighbours 3 C at 1.39–1.49 Å
N ×1 at 0.5701 0.9494 0.9874; neighbours 3 C at 1.33–1.40 Å
N ×1 at 0.1124 0.1479 0.5434; neighbours 2 C at 1.27–1.38 Å
N ×1 at 0.0695 0.1800 0.8749; neighbours 2 C at 1.16–1.40 Å
N ×1 at 0.2733 0.6776 0.4120; neighbours 2 C at 1.18–1.39 Å
N ×1 at 0.9009 0.8820 0.1792; neighbours 2 C at 1.17–1.38 Å
N ×1 at 0.5647 0.0728 0.7413; neighbours 2 C at 1.18–1.36 Å
Volume 284.9 Å³ per formula unit, formation energy 0.905 eV/atom

### C7N4I3
Space group P1 (No. 1), 56 atoms in the conventional cell
Cell: a = 6.155 Å, b = 11.641 Å, c = 16.264 Å, α = 95.63 °, β = 90.81 °, γ = 95.87 °
C ×1 at 0.8683 0.2322 0.2413; neighbours 1 N at 1.20 Å, 1 C at 1.35 Å
C ×1 at 0.5495 0.8087 0.7870; neighbours 1 N at 1.22 Å, 1 C at 1.33 Å
C ×1 at 0.0462 0.8258 0.7466; neighbours 1 N at 1.22 Å, 1 C at 1.33 Å
C ×1 at 0.3719 0.1712 0.2351; neighbours 1 N at 1.22 Å, 1 C at 1.34 Å
C ×1 at 0.1121 0.1954 0.3518; neighbours 2 C at 1.35–1.46 Å, 1 N at 1.37 Å
C ×1 at 0.2837 0.8565 0.8781; neighbours 2 C at 1.35–1.48 Å, 1 N at 1.42 Å
C ×1 at 0.7543 0.8369 0.6563; neighbours 2 C at 1.35–1.48 Å, 1 N at 1.41 Å
C ×1 at 0.5984 0.2080 0.1233; neighbours 2 C at 1.35–1.45 Å, 1 N at 1.39 Å
C ×1 at 0.1012 0.1966 0.4347; neighbours 1 N at 1.20 Å, 1 C at 1.35 Å
C ×1 at 0.2498 0.9093 0.9536; neighbours 1 C at 1.35 Å, 1 N at 1.39 Å, 1 I at 2.09 Å
C ×1 at 0.7027 0.8716 0.5823; neighbours 1 C at 1.35 Å, 1 N at 1.39 Å, 1 I at 2.09 Å
C ×1 at 0.5886 0.2057 0.0403; neighbours 1 N at 1.19 Å, 1 C at 1.35 Å
C ×1 at 0.3103 0.1610 0.3127; neighbours 2 C at 1.34–1.46 Å, 1 N at 1.38 Å
C ×1 at 0.1088 0.7993 0.8203; neighbours 2 C at 1.33–1.48 Å, 1 N at 1.39 Å
C ×1 at 0.5923 0.7777 0.7088; neighbours 2 C at 1.33–1.48 Å, 1 N at 1.39 Å
C ×1 at 0.8020 0.2534 0.1655; neighbours 2 C at 1.35–1.45 Å, 1 N at 1.38 Å
C ×1 at 0.6001 0.0831 0.4000; neighbours 1 N at 1.18 Å
C ×1 at 0.9583 0.5942 0.8503; neighbours 1 N at 1.18 Å
C ×1 at 0.4270 0.5774 0.6452; neighbours 1 N at 1.18 Å
C ×1 at 0.1211 0.3338 0.0825; neighbours 1 N at 1.18 Å
C ×1 at 0.1904 0.1761 0.5789; neighbours 2 N at 1.30–1.35 Å, 1 I at 2.14 Å
C ×1 at 0.4097 0.8848 0.0792; neighbours 2 N at 1.28–1.38 Å, 1 I at 2.10 Å
C ×1 at 0.8504 0.8525 0.4518; neighbours 2 N at 1.27–1.38 Å, 1 I at 2.10 Å
C ×1 at 0.6725 0.2018 0.8920; neighbours 2 N at 1.29–1.35 Å, 1 I at 2.15 Å
C ×1 at 0.9575 0.1035 0.6934; neighbours 1 N at 1.18 Å
C ×1 at 0.7014 0.9460 0.1927; neighbours 1 N at 1.18 Å
C ×1 at 0.1185 0.9114 0.3418; neighbours 1 N at 1.18 Å
C ×1 at 0.4427 0.0784 0.7797; neighbours 1 N at 1.18 Å
I ×1 at 0.3779 0.8977 0.5597; neighbours 1 C at 2.09 Å
I ×1 at 0.9439 0.9654 0.9792; neighbours 1 C at 2.09 Å
I ×1 at 0.6311 0.7140 0.3983; neighbours 1 C at 2.10 Å
I ×1 at 0.9817 0.2938 0.8669; neighbours 1 C at 2.15 Å, 1 I at 3.09 Å
I ×1 at 0.5126 0.2618 0.6052; neighbours 1 C at 2.14 Å, 1 I at 3.04 Å
I ×1 at 0.1745 0.7546 0.1123; neighbours 1 C at 2.10 Å
I ×1 at 0.0547 0.4770 0.4735; neighbours 2 I at 2.84–3.01 Å
I ×1 at 0.5764 0.5160 0.0015; neighbours 2 I at 2.84–3.01 Å
I ×1 at 0.2330 0.5050 0.3154; neighbours 1 I at 2.84 Å
I ×1 at 0.4173 0.4324 0.8283; neighbours 2 I at 3.01–3.09 Å
I ×1 at 0.9153 0.4338 0.6457; neighbours 2 I at 3.01–3.04 Å
I ×1 at 0.7205 0.5758 0.1680; neighbours 1 I at 2.84 Å
N ×1 at 0.0567 0.1429 0.6391; neighbours 2 C at 1.18–1.35 Å
N ×1 at 0.5733 0.9181 0.1382; neighbours 2 C at 1.18–1.38 Å
N ×1 at 0.0040 0.8901 0.3969; neighbours 2 C at 1.18–1.38 Å
N ×1 at 0.5403 0.1387 0.8334; neighbours 2 C at 1.18–1.35 Å
N ×1 at 0.9508 0.2391 0.3091; neighbours 2 C at 1.20–1.37 Å
N ×1 at 0.4962 0.8250 0.8589; neighbours 2 C at 1.22–1.42 Å
N ×1 at 0.9739 0.8255 0.6766; neighbours 2 C at 1.22–1.41 Å
N ×1 at 0.4259 0.1537 0.1635; neighbours 2 C at 1.22–1.39 Å
N ×1 at 0.1098 0.1694 0.5039; neighbours 2 C at 1.20–1.30 Å
N ×1 at 0.4144 0.9378 0.0141; neighbours 2 C at 1.28–1.39 Å
N ×1 at 0.8592 0.9018 0.5253; neighbours 2 C at 1.27–1.39 Å
N ×1 at 0.6091 0.2042 0.9676; neighbours 2 C at 1.19–1.29 Å
N ×1 at 0.4592 0.1160 0.3618; neighbours 2 C at 1.18–1.38 Å
N ×1 at 0.0310 0.6878 0.8370; neighbours 2 C at 1.18–1.39 Å
N ×1 at 0.5023 0.6684 0.6764; neighbours 2 C at 1.18–1.39 Å
N ×1 at 0.9656 0.3021 0.1189; neighbours 2 C at 1.18–1.38 Å
Volume 288.3 Å³ per formula unit, formation energy 0.818 eV/atom

### C10N4I3
Space group P-1 (No. 2), 34 atoms in the conventional cell
Cell: a = 6.971 Å, b = 7.080 Å, c = 10.269 Å, α = 77.30 °, β = 82.45 °, γ = 89.62 °
C ×2 at 0.9370 0.4200 0.4863; neighbours 1 N at 1.29 Å, 2 C at 1.49–1.53 Å
C ×2 at 0.4284 0.5741 0.5088; neighbours 1 N at 1.33 Å, 2 C at 1.45–1.47 Å
C ×2 at 0.9319 0.0678 0.5177; neighbours 2 N at 1.36–1.45 Å, 1 C at 1.42 Å
C ×2 at 0.4364 0.9296 0.4806; neighbours 2 N at 1.29–1.45 Å, 1 C at 1.49 Å
C ×2 at 0.7626 0.4886 0.4223; neighbours 3 C at 1.40–1.49 Å
C ×2 at 0.7127 0.8997 0.7111; neighbours 2 N at 1.28–1.41 Å, 1 I at 2.14 Å
C ×2 at 0.7235 0.8834 0.9367; neighbours 1 C at 1.23 Å, 1 N at 1.33 Å
C ×2 at 0.7407 0.8102 0.0547; neighbours 2 C at 1.23–1.36 Å
C ×2 at 0.7561 0.7123 0.1828; neighbours 2 C at 1.24–1.36 Å
C ×2 at 0.7712 0.6234 0.2992; neighbours 2 C at 1.24–1.40 Å
I ×2 at 0.8224 0.1319 0.2450; neighbours 1 I at 2.68 Å
I ×2 at 0.7648 0.3468 0.0048; neighbours 2 I at 2.68–2.99 Å
I ×2 at 0.6759 0.5926 0.7449; neighbours 1 C at 2.14 Å, 1 I at 2.99 Å
N ×2 at 0.7197 0.9804 0.8102; neighbours 2 C at 1.28–1.33 Å
N ×2 at 0.9974 0.2466 0.5231; neighbours 2 C at 1.29–1.36 Å
N ×2 at 0.4960 0.7557 0.4864; neighbours 2 C at 1.29–1.33 Å
N ×2 at 0.7375 0.9976 0.5749; neighbours 3 C at 1.41–1.45 Å
Volume 245.0 Å³ per formula unit, formation energy 0.777 eV/atom

---

# Crystal structures (±0.03 eV per atom)

C6N4I3
Space group P2_1/c (No. 14), 52 atoms in the conventional cell
Cell: a = 11.870 Å, b = 8.348 Å, c = 11.927 Å, β = 91.32 °
C ×4 at 0.5739 0.5798 0.4411; neighbours 2 N at 1.32–1.38 Å, 1 C at 1.40 Å
C ×4 at 0.7253 0.7255 0.3322; neighbours 1 N at 1.17 Å
C ×4 at 0.8792 0.6492 0.6269; neighbours 2 N at 1.27–1.37 Å, 1 I at 2.10 Å
C ×4 at 0.8378 0.9402 0.6167; neighbours 1 N at 1.23 Å, 1 I at 2.10 Å
C ×4 at 0.4581 0.5763 0.5895; neighbours 1 N at 1.32 Å, 1 C at 1.40 Å, 1 I at 2.08 Å
C ×4 at 0.7274 0.4349 0.6202; neighbours 1 N at 1.18 Å
I ×4 at 0.1584 0.9085 0.5242; neighbours 1 C at 2.10 Å
I ×4 at 0.0338 0.5709 0.6967; neighbours 1 C at 2.10 Å
I ×4 at 0.3913 0.6956 0.7264; neighbours 1 C at 2.08 Å
N ×4 at 0.5323 0.6544 0.5290; neighbours 2 C at 1.32 Å
N ×4 at 0.6543 0.6611 0.3823; neighbours 2 C at 1.17–1.38 Å
N ×4 at 0.7950 0.5377 0.6203; neighbours 2 C at 1.18–1.37 Å
N ×4 at 0.8560 0.7957 0.6073; neighbours 2 C at 1.23–1.27 Å
Volume 295.4 Å³ per formula unit, formation energy 10.52 eV per formula unit

---

PbCNI3
Space group Cm (No. 8), 12 atoms in the conventional cell
Cell: a = 12.811 Å, b = 4.391 Å, c = 7.155 Å, β = 92.15 °
Pb ×2 at 0.2488 0.0000 0.6926; neighbours 2 N at 2.89 Å, 4 I at 2.94–3.74 Å
C ×2 at 0.9453 0.0000 0.9465; neighbours 1 N at 1.16 Å, 1 I at 2.03 Å
I ×2 at 0.0798 0.0000 0.1069; neighbours 1 C at 2.03 Å, 1 I at 3.29 Å, 1 Pb at 3.74 Å
I ×2 at 0.3159 0.0000 0.3037; neighbours 1 Pb at 2.94 Å, 1 I at 3.29 Å
I ×2 at 0.0871 0.5000 0.6043; neighbours 2 Pb at 3.07 Å
N ×2 at 0.3717 0.5000 0.8460; neighbours 1 C at 1.16 Å, 2 Pb at 2.89 Å
Volume 201.1 Å³ per formula unit, formation energy 0.25 eV per formula unit